B hydrides (computed, from a machine-learned potential, ±1.2 kcal/mol per atom of the compound)

| compound | H per B | formation energy per B (kcal/mol) | formation energy per H (kcal/mol) |
| --- | --- | --- | --- |
| BH | 1.00 | −3 | −3 |
| B4H5 | 1.25 | −3 | −2 |
| B5H7 | 1.40 | −4 | −3 |
| B3H5 | 1.67 | −3 | −2 |
| B2H5 | 2.50 | −3 | −1 |
| BH3 | 3.00 | −4 | −1 |

8 BH + H2 → 2 B4H5: 0 ± 20 kcal/mol, or 0 per H
10 B4H5 + 3 H2 -> 8 B5H7: −45 ± 50 kcal/mol, or −7 per H
3 B5H7 + 2 H2 -> 5 B3H5: 19 ± 50 kcal/mol, or 5 per H
4 B3H5 + 5 H2 → 6 B2H5: −4 ± 50 kcal/mol, or 0 per H
2 B2H5 + H2 -> 4 BH3: −3 ± 20 kcal/mol, or −1 per H

Relaxed crystal structure (±5 kJ/mol per atom)

NaH18B7O20
Space group P2_1/c (No. 14), 184 atoms in the conventional cell
Cell: a = 9.837 Å, b = 12.584 Å, c = 16.399 Å, β = 101.85 °
Na ×4 at 0.9389 0.9336 0.6035; neighbours 7 O at 2.23–2.86 Å
B ×4 at 0.1430 0.8229 0.8106; neighbours 3 O at 1.35–1.38 Å
B ×4 at 0.0658 0.8896 0.9291; neighbours 3 O at 1.35–1.39 Å
B ×4 at 0.0595 0.0068 0.8077; neighbours 4 O at 1.42–1.56 Å
B ×4 at 0.2693 0.1067 0.7801; neighbours 3 O at 1.36 Å
B ×4 at 0.2519 0.9557 0.6761; neighbours 3 O at 1.31–1.42 Å
B ×4 at 0.3030 0.7638 0.7237; neighbours 3 O at 1.33–1.40 Å
B ×4 at 0.5333 0.6535 0.4627; neighbours 3 O at 1.35–1.39 Å
H ×4 at 0.8474 0.1619 0.5616; neighbours 1 O at 0.96 Å
H ×4 at 0.8277 0.0837 0.4860; neighbours 1 O at 0.98 Å
H ×4 at 0.6582 0.9492 0.6608; neighbours 1 O at 0.98 Å
H ×4 at 0.7163 0.8343 0.6861; neighbours 1 O at 0.98 Å
H ×4 at 0.7986 0.9222 0.4420; neighbours 1 O at 1.00 Å
H ×4 at 0.7103 0.9238 0.5089; neighbours 1 O at 0.96 Å
H ×4 at 0.0143 0.7299 0.5806; neighbours 1 O at 0.97 Å
H ×4 at 0.9199 0.7094 0.6418; neighbours 1 O at 0.97 Å
H ×4 at 0.8439 0.9845 0.7319; neighbours 1 O at 1.01 Å
H ×4 at 0.8840 0.1118 0.7501; neighbours 1 O at 0.97 Å
H ×4 at 0.0239 0.9274 0.0400; neighbours 1 O at 0.98 Å
H ×4 at 0.4371 0.1968 0.7965; neighbours 1 O at 0.98 Å
H ×4 at 0.3862 0.6250 0.7511; neighbours 1 O at 0.97 Å
H ×4 at 0.6280 0.5176 0.4916; neighbours 1 O at 0.97 Å
H ×4 at 0.3378 0.6703 0.4667; neighbours 1 O at 0.96 Å
H ×4 at 0.6377 0.7856 0.4533; neighbours 1 O at 0.98 Å
H ×4 at 0.4602 0.0535 0.6715; neighbours 1 O at 0.97 Å
H ×4 at 0.5356 0.1181 0.6132; neighbours 1 O at 0.97 Å
O ×4 at 0.8242 0.0895 0.5452; neighbours 2 H at 0.96–0.98 Å, 1 Na at 2.37 Å
O ×4 at 0.7431 0.9073 0.6768; neighbours 2 H at 0.98 Å, 1 Na at 2.49 Å
O ×4 at 0.7672 0.8761 0.4843; neighbours 2 H at 0.96–1.00 Å, 1 Na at 2.42 Å
O ×4 at 0.9905 0.7578 0.6307; neighbours 2 H at 0.97 Å, 1 Na at 2.29 Å
O ×4 at 0.1593 0.9796 0.6093; neighbours 1 B at 1.31 Å, 1 Na at 2.23 Å
O ×4 at 0.9191 0.0393 0.7506; neighbours 2 H at 0.97–1.01 Å, 1 B at 1.56 Å, 1 Na at 2.80 Å
O ×4 at 0.1014 0.9133 0.7687; neighbours 2 B at 1.35–1.44 Å, 1 Na at 2.86 Å
O ×4 at 0.0337 0.9845 0.8903; neighbours 2 B at 1.36–1.46 Å
O ×4 at 0.1171 0.8059 0.8890; neighbours 2 B at 1.38 Å
O ×4 at 0.1478 0.0959 0.8073; neighbours 2 B at 1.37–1.42 Å
O ×4 at 0.3207 0.0338 0.7327; neighbours 2 B at 1.36–1.42 Å
O ×4 at 0.3185 0.8568 0.6882; neighbours 2 B at 1.33–1.40 Å
O ×4 at 0.2154 0.7451 0.7795; neighbours 2 B at 1.37–1.40 Å
O ×4 at 0.0562 0.8702 0.0086; neighbours 1 H at 0.98 Å, 1 B at 1.35 Å
O ×4 at 0.3419 0.1983 0.8049; neighbours 1 H at 0.98 Å, 1 B at 1.37 Å
O ×4 at 0.3831 0.6800 0.7091; neighbours 1 H at 0.97 Å, 1 B at 1.37 Å
O ×4 at 0.6458 0.5893 0.4747; neighbours 1 H at 0.97 Å, 1 B at 1.35 Å
O ×4 at 0.4041 0.6138 0.4681; neighbours 1 H at 0.96 Å, 1 B at 1.39 Å
O ×4 at 0.5421 0.7584 0.4434; neighbours 1 H at 0.98 Å, 1 B at 1.36 Å
O ×4 at 0.5463 0.0581 0.6515; neighbours 2 H at 0.97 Å
Volume 496.7 Å³ per formula unit, formation energy -7642 kJ/mol

JB6H6 in Fm-3 (No. 202): J = K, Rb and Cs (±0.05 eV/atom)

compound: KB6H6, RbB6H6, CsB6H6
a (Å): 10.449, 10.723, 11.109
volume per formula unit (Å³): 142.6, 154.1, 171.4
J–H distance (Å): 2.85, 2.94, 3.07
energy of formation (eV/atom): -0.379, -0.388, -0.399

Crystal structures of NaLiH10B2N2 (±10 kJ/mol)

a) P-1, 136.0 Å³ per formula unit, relative energy 0.0 kJ/mol; a = 4.955 Å, b = 6.996 Å, c = 8.781 Å, α = 102.6 °, β = 102.3 °, γ = 106.7 °
   Na: 8 H at 2.24–2.43 Å, 1 Li at 3.65 Å, 3 Na at 3.73–3.93 Å
   Li: 3 N at 2.03–2.22 Å, 1 Na at 3.65 Å
   B: 3 H at 1.22 Å, 1 N at 1.55 Å
   H: 0 to 1 N at 1.01 Å, 0 to 1 B at 1.22 Å, 0 to 2 Na at 2.24–2.43 Å
   N: 2 H at 1.01 Å, 1 B at 1.55 Å, 1 to 2 Li at 2.03–2.22 Å

b) Pca2_1, 131.7 Å³ per formula unit, relative energy 12.3 kJ/mol; a = 14.226 Å, b = 7.031 Å, c = 5.267 Å
   Na: 6 H at 2.20–2.42 Å, 1 N at 2.33 Å
   Li: 1 N at 2.01 Å
   B: 3 H at 1.23–1.24 Å, 1 N at 1.54 Å
   H: 0 to 1 N at 1.01 Å, 0 to 1 B at 1.23–1.24 Å, 0 to 2 Na at 2.20–2.42 Å
   N: 2 H at 1.01 Å, 1 B at 1.54 Å, 0 to 1 Li at 2.01 Å, 0 to 1 Na at 2.33 Å

Crystal structures of MgB2H6 (±6 kJ/mol)

A) P1, 117.1 Å³ per formula unit, relative energy 14.2 kJ/mol; a = 7.131 Å, b = 7.761 Å, c = 8.617 Å, α = 89.8 °, β = 80.2 °, γ = 85.6 °
   Mg: 6 to 8 H at 1.94–2.45 Å, 4 to 5 B at 2.28–2.79 Å
   B: 3 H at 1.21–1.24 Å, 1 B at 1.76 Å, 2 to 3 Mg at 2.28–2.79 Å
   H: 1 B at 1.21–1.24 Å, 1 to 2 Mg at 1.94–2.45 Å

B) P2_1/c, 80.7 Å³ per formula unit, relative energy 0.0 kJ/mol; a = 5.117 Å, b = 8.025 Å, c = 8.162 Å, β = 105.6 °
   Mg: 7 H at 1.93–2.25 Å, 5 B at 2.22–2.64 Å
   B: 3 H at 1.22 Å, 1 B at 1.78 Å, 2 to 3 Mg at 2.22–2.64 Å
   H: 1 B at 1.22 Å, 1 to 2 Mg at 1.93–2.25 Å

Relaxed crystal structures (±0.05 eV/atom)

Li4H5B8O18
Space group P1 (No. 1), 70 atoms in the conventional cell
Cell: a = 8.434 Å, b = 8.610 Å, c = 10.447 Å, α = 85.85 °, β = 74.42 °, γ = 61.58 °
Li: neighbours 4 to 6 O at 1.89–2.38 Å
B: neighbours 3 to 4 O at 1.35–1.52 Å
H: neighbours 1 O at 0.96–1.03 Å
O: neighbours 0 to 2 B at 1.35–1.52 Å, 0 to 2 Li at 1.89–2.38 Å, 0 to 2 H at 0.96–1.03 Å, 0 to 1 O at 1.32 Å
Volume 320.7 Å³ per formula unit, formation energy -2.231 eV/atom

Na4YNb3Si4P2O24
Space group P1 (No. 1), 114 atoms in the conventional cell
Cell: a = 8.873 Å, b = 8.874 Å, c = 22.442 Å, α = 89.92 °, β = 89.99 °, γ = 60.19 °
Na: neighbours 4 to 8 O at 2.25–3.01 Å
Y: neighbours 6 O at 2.10–2.35 Å
Nb: neighbours 6 O at 1.87–2.15 Å
Si: neighbours 4 O at 1.57–1.68 Å
P: neighbours 4 O at 1.50–1.57 Å
O: neighbours 0 to 1 P at 1.50–1.57 Å, 0 to 1 Y at 2.10–2.35 Å, 0 to 3 Na at 2.25–3.01 Å, 0 to 1 Si at 1.57–1.68 Å, 0 to 1 Nb at 1.87–2.15 Å
Volume 511.1 Å³ per formula unit, formation energy -2.896 eV/atom

Cu3Al
Space group Fm-3m (No. 225), 16 atoms in the conventional cell
Cell: a = 5.809 Å
Al ×4 at 0.0000 0.5000 0.0000; neighbours 14 Cu at 2.52–2.90 Å
Cu ×4 at 0.0000 0.0000 0.0000; neighbours 8 Cu at 2.52 Å, 6 Al at 2.90 Å
Cu ×8 at 0.7500 0.2500 0.7500; neighbours 10 Cu at 2.52–2.90 Å, 4 Al at 2.52 Å
Volume 49.0 Å³ per formula unit, formation energy -0.176 eV/atom